Crystal structures of Mg6CuSnO8 (calculated, ±7 meV/atom)

A) P4/mmm, 161.3 Å³ per formula unit, relative energy 0 meV/atom; a = 4.280 Å, c = 8.803 Å
   Mg: 6 O at 2.03–2.31 Å
   Cu: 6 O at 2.14–2.37 Å
   Sn: 6 O at 2.14–2.30 Å
   O: 2 to 6 Mg at 2.03–2.31 Å, 0 to 2 Cu at 2.14–2.37 Å, 0 to 2 Sn at 2.14–2.30 Å

B) P4/mmm, 163.1 Å³ per formula unit, relative energy 41 meV/atom; a = 4.308 Å, c = 8.790 Å
   Mg: 6 O at 2.01–2.38 Å
   Cu: 6 O at 2.15–2.25 Å
   Sn: 6 O at 2.15 Å
   O: 0 to 2 Sn at 2.15 Å, 4 to 6 Mg at 2.01–2.38 Å, 0 to 2 Cu at 2.15–2.25 Å

---

Crystal structures of Mg14CuSn (±2 kcal/mol)

a) Amm2, 347.4 Å³ per formula unit, energy above the lowest 1.1 kcal/mol; a = 10.105 Å, b = 6.344 Å, c = 10.838 Å
   Mg: 8 to 12 Mg at 3.04–3.27 Å, 0 to 2 Cu at 2.93–3.36 Å, 0 to 2 Sn at 3.02–3.21 Å
   Cu: 10 Mg at 2.93–3.36 Å, 2 Sn at 3.18 Å
   Sn: 10 Mg at 3.02–3.21 Å, 2 Cu at 3.18 Å

b) P-6m2, 345.5 Å³ per formula unit, energy above the lowest 0.0 kcal/mol; a = 6.276 Å, c = 10.129 Å
   Mg: 10 to 12 Mg at 3.05–3.20 Å, 0 to 2 Cu at 3.02–3.14 Å, 0 to 2 Sn at 3.14–3.18 Å
   Cu: 12 Mg at 3.02–3.14 Å
   Sn: 12 Mg at 3.14–3.18 Å

---

Crystal structures of Cu5Sn4 (±1.4 kcal/mol)

1) C2, 155.1 Å³ per formula unit, energy above the lowest 0.8 kcal/mol; a = 12.584 Å, b = 7.262 Å, c = 10.181 Å, β = 90.3 °
   Cu: 5 to 6 Sn at 2.60–2.87 Å, 3 to 6 Cu at 2.51–2.71 Å
   Sn: 6 to 8 Cu at 2.60–2.87 Å, 2 to 6 Sn at 3.21–3.43 Å
2) P2_1/c, 154.9 Å³ per formula unit, energy above the lowest 0.0 kcal/mol; a = 9.828 Å, b = 7.260 Å, c = 9.782 Å, β = 117.4 °
   Cu: 3 to 6 Cu at 2.53–2.72 Å, 5 to 6 Sn at 2.61–2.90 Å
   Sn: 7 to 8 Cu at 2.61–2.90 Å, 2 to 4 Sn at 3.25–3.37 Å

---

Crystal structures of CuSn3 (±7 meV/atom)

1) P6_3/m, 90.6 Å³ per formula unit, energy above the lowest 0 meV/atom
   Cu: 9 Sn at 2.77–2.88 Å
   Sn: 3 Cu at 2.77–2.88 Å, 6 Sn at 3.17–3.24 Å

2) Immm, 91.1 Å³ per formula unit, energy above the lowest 27 meV/atom
   Cu: 8 Sn at 2.75–2.84 Å
   Sn: 2 Cu at 2.84 Å, 8 Sn at 3.16–3.35 Å
   Sn: 4 Cu at 2.75 Å, 6 Sn at 3.16–3.35 Å

---

Crystal structures of Li2CuSnO4 (±1.2 kcal/mol)

A) I-4m2, 76.0 Å³ per formula unit, energy above the lowest 2.7 kcal/mol
   Li: 6 O at 2.05–2.29 Å
   Li: 4 O at 2.03 Å
   Cu: 6 O at 2.05–2.31 Å
   Sn: 6 O at 2.03–2.05 Å
   O: 2 Sn at 2.03 Å, 3 Li at 2.03–2.29 Å, 1 Cu at 2.31 Å
   O: 2 Cu at 2.05 Å, 2 Li at 2.05 Å, 1 Sn at 2.05 Å

B) Imma, 78.6 Å³ per formula unit, energy above the lowest 0.3 kcal/mol
   Li: 6 O at 2.11–2.48 Å
   Li: 6 O at 2.12–2.20 Å
   Cu: 6 O at 2.00–2.41 Å
   Sn: 6 O at 2.06 Å
   O: 2 Sn at 2.06 Å, 3 Li at 2.11 Å, 1 Cu at 2.41 Å
   O: 2 Cu at 2.00 Å, 1 Sn at 2.06 Å, 3 Li at 2.20–2.48 Å

C) P2/m, 78.7 Å³ per formula unit, energy above the lowest 0.0 kcal/mol
   Li: 6 O at 2.11–2.19 Å
   Li: 4 O at 2.11 Å
   Cu: 6 O at 2.00–2.45 Å
   Sn: 6 O at 2.06 Å
   O: 2 Sn at 2.06 Å, 3 Li at 2.11 Å, 1 Cu at 2.45 Å
   O: 2 Cu at 2.00 Å, 1 Sn at 2.06 Å, 2 Li at 2.19 Å

---

Relaxed crystal structure (±0.7 kcal/mol per atom)

### MgCu2FeSnS4
Space group P1 (No. 1), 9 atoms in the conventional cell
Cell: a = 5.874 Å, b = 5.960 Å, c = 6.398 Å, α = 117.10 °, β = 109.58 °, γ = 97.75 °
Mg ×1 at 0.0355 0.8229 0.4905; neighbours 4 S at 2.47–2.51 Å
Fe ×1 at 0.9442 0.0725 0.9990; neighbours 4 S at 2.37–2.44 Å
Cu ×1 at 0.8177 0.3179 0.6548; neighbours 3 S at 2.25–2.31 Å
Cu ×1 at 0.3979 0.4703 0.3821; neighbours 3 S at 2.28–2.30 Å
Sn ×1 at 0.4064 0.6552 0.9922; neighbours 6 S at 2.65–3.36 Å
S ×1 at 0.3349 0.1893 0.9586; neighbours 1 Cu at 2.30 Å, 1 Fe at 2.44 Å, 1 Mg at 2.51 Å, 2 Sn at 2.65–3.36 Å
S ×1 at 0.0411 0.3889 0.4412; neighbours 2 Cu at 2.28–2.31 Å, 1 Fe at 2.38 Å, 1 Mg at 2.47 Å, 1 Sn at 2.91 Å
S ×1 at 0.6479 0.8981 0.5572; neighbours 2 Cu at 2.27 Å, 1 Fe at 2.37 Å, 1 Mg at 2.51 Å, 1 Sn at 2.90 Å
S ×1 at 0.8745 0.6847 0.0244; neighbours 1 Cu at 2.25 Å, 1 Fe at 2.38 Å, 1 Mg at 2.48 Å, 2 Sn at 2.66–3.22 Å
Volume 176.5 Å³ per formula unit, formation energy -116 kcal/mol

---

Isostructural JCu5Sn, J = Gd, Tb, Dy, Ho, Er and Tm, Pnma (No. 62) (±1.2 kcal/mol per atom)

| compound | a (Å) | b (Å) | c (Å) | volume per formula unit (Å³) | J–Cu distance (Å) | formation energy from the elements (kcal/mol) |
| --- | --- | --- | --- | --- | --- | --- |
| GdCu5Sn | 8.203 | 4.981 | 10.503 | 107.3 | 2.87 | -49 |
| TbCu5Sn | 8.184 | 4.967 | 10.496 | 106.7 | 2.86 | -49 |
| DyCu5Sn | 8.167 | 4.959 | 10.489 | 106.2 | 2.86 | -50 |
| HoCu5Sn | 8.151 | 4.951 | 10.484 | 105.8 | 2.85 | -49 |
| ErCu5Sn | 8.137 | 4.941 | 10.478 | 105.3 | 2.85 | -49 |
| TmCu5Sn | 8.128 | 4.936 | 10.477 | 105.1 | 2.84 | -48 |

---

Crystal structures of Cu10Sn3 (±7 meV/atom)

1) C2/m, 184.8 Å³ per formula unit, relative energy 89 meV/atom; a = 8.796 Å, b = 8.078 Å, c = 11.029 Å, β = 109.4 °
   Cu: 7 to 10 Cu at 2.53–2.81 Å, 2 to 4 Sn at 2.59–2.94 Å
   Sn: 10 to 11 Cu at 2.59–2.94 Å, 1 Sn at 2.90–3.27 Å

2) P6_3/m, 180.0 Å³ per formula unit, relative energy 0 meV/atom; a = 7.283 Å, c = 7.838 Å
   Cu: 6 to 8 Cu at 2.54–2.83 Å, 3 to 6 Sn at 2.63–2.97 Å
   Sn: 13 Cu at 2.63–2.97 Å